# Crystal structures (calculated, ±0.03 eV per atom)

### MgMo2O6
Space group Pm (No. 6), 9 atoms in the conventional cell
Cell: a = 3.899 Å, b = 3.795 Å, c = 7.715 Å, β = 104.51 °
Mg ×1; neighbours 5 O at 2.01–2.23 Å
Mo ×1; neighbours 6 O at 1.71–2.20 Å
Mo ×1; neighbours 6 O at 1.82–2.23 Å
O ×1; neighbours 2 Mo at 1.71–2.20 Å
O ×1; neighbours 2 Mo at 1.94–1.96 Å, 1 Mg at 2.23 Å
O ×1; neighbours 3 Mo at 1.96–2.23 Å
O ×1; neighbours 3 Mo at 1.95–2.14 Å
O ×1; neighbours 1 Mo at 1.87 Å, 2 Mg at 2.04 Å
O ×1; neighbours 1 Mo at 1.82 Å, 2 Mg at 2.01 Å
Volume 110.5 Å³ per formula unit, formation energy -19.04 eV per formula unit

### MgMo3O8
Space group P2_1 (No. 4), 24 atoms in the conventional cell
Cell: a = 5.666 Å, b = 9.844 Å, c = 5.705 Å, β = 116.96 °
Mg ×2; neighbours 6 O at 2.01–2.26 Å
Mo ×2; neighbours 6 O at 1.93–2.12 Å, 2 Mo at 2.59 Å
Mo ×2; neighbours 6 O at 1.75–2.31 Å, 1 Mo at 2.60 Å
Mo ×2; neighbours 6 O at 1.74–2.35 Å, 1 Mo at 2.59 Å
O ×2; neighbours 3 Mo at 2.01–2.12 Å
O ×2; neighbours 3 Mo at 2.00–2.11 Å
O ×2; neighbours 2 Mo at 1.74–2.31 Å, 1 Mg at 2.25 Å
O ×2; neighbours 2 Mo at 1.93–1.98 Å, 1 Mg at 2.26 Å
O ×2; neighbours 2 Mo at 1.95–2.00 Å, 1 Mg at 2.06 Å
O ×2; neighbours 2 Mo at 1.75–2.35 Å, 1 Mg at 2.08 Å
O ×2; neighbours 2 Mo at 1.98–2.01 Å, 1 Mg at 2.02 Å
O ×2; neighbours 2 Mo at 1.98 Å, 1 Mg at 2.01 Å
Volume 141.8 Å³ per formula unit, formation energy -24.47 eV per formula unit

### MgMo2O6
Space group Amm2 (No. 38), 18 atoms in the conventional cell
Cell: a = 3.979 Å, b = 3.984 Å, c = 12.575 Å
Mg ×2; neighbours 6 O at 1.99–2.23 Å
Mo ×2; neighbours 6 O at 1.66–2.26 Å
Mo ×2; neighbours 6 O at 1.69–2.32 Å
O ×2; neighbours 2 Mg at 2.00 Å, 2 Mo at 2.01 Å
O ×2; neighbours 1 Mg at 2.02 Å, 2 Mo at 2.02 Å
O ×2; neighbours 2 Mg at 1.99 Å, 3 Mo at 2.05–2.32 Å
O ×2; neighbours 3 Mo at 2.06–2.26 Å
O ×2; neighbours 1 Mo at 1.66 Å
O ×2; neighbours 1 Mo at 1.69 Å, 1 Mg at 2.23 Å
Volume 99.7 Å³ per formula unit, formation energy -18.51 eV per formula unit


# Crystal structure (±0.03 eV/atom)

### MgMo2O4
Space group Cm (No. 8), 84 atoms in the conventional cell
Cell: a = 10.333 Å, b = 5.863 Å, c = 15.244 Å, β = 91.12 °
Mg ×2 at 0.1657 0.5000 0.0512
Mg ×2 at 0.4981 0.5000 0.3890
Mg ×2 at 0.0020 0.0000 0.9943
Mg ×2 at 0.3402 0.0000 0.6865
Mg ×2 at 0.1610 0.5000 0.2892
Mg ×2 at 0.0063 0.0000 0.6357
Mo ×2 at 0.1412 0.0000 0.1732
Mo ×4 at 0.4184 0.7251 0.1728
Mo ×2 at 0.0162 0.5000 0.4970
Mo ×2 at 0.3272 0.0000 0.3083
Mo ×4 at 0.2418 0.2854 0.4988
Mo ×2 at 0.3214 0.5000 0.8287
Mo ×4 at 0.1019 0.2781 0.8287
Mo ×2 at 0.1730 0.5000 0.6907
Mo ×2 at 0.3440 0.0000 0.9688
O ×4 at 0.0674 0.7655 0.0834
O ×2 at 0.4951 0.5000 0.2643
O ×2 at 0.3461 0.5000 0.0797
O ×2 at 0.4974 0.0000 0.2404
O ×4 at 0.4037 0.7751 0.4152
O ×4 at 0.2422 0.7399 0.2361
O ×2 at 0.3169 0.0000 0.1005
O ×2 at 0.3356 0.0000 0.5617
O ×2 at 0.1811 0.0000 0.4174
O ×2 at 0.3253 0.5000 0.5972
O ×4 at 0.2609 0.2314 0.7516
O ×4 at 0.0950 0.2709 0.5927
O ×2 at 0.1633 0.5000 0.4090
O ×2 at 0.1766 0.5000 0.9228
O ×2 at 0.4985 0.0000 0.7494
O ×2 at 0.1641 0.0000 0.9124
O ×2 at 0.0060 0.0000 0.7632
O ×4 at 0.4319 0.2553 0.9045
Volume 76.9 Å³ per formula unit, formation energy -2.113 eV/atom